# Crystal structure (calculated, from a machine-learned potential, ±0.03 eV/atom)

### Ba3AlO4
Space group Pnma (No. 62), 32 atoms in the conventional cell
Cell: a = 10.429 Å, b = 8.169 Å, c = 7.230 Å
Ba ×8 at 0.8349 0.5260 0.3971; neighbours 7 O at 2.75–3.19 Å
Ba ×4 at 0.9645 0.7500 0.9018; neighbours 6 O at 2.61–2.84 Å
Al ×4 at 0.6045 0.7500 0.1884; neighbours 4 O at 1.76–1.78 Å
O ×8 at 0.5730 0.5654 0.3043; neighbours 1 Al at 1.76 Å, 5 Ba at 2.70–3.19 Å
O ×4 at 0.5129 0.7500 0.9814; neighbours 1 Al at 1.78 Å, 5 Ba at 2.75–2.82 Å
O ×4 at 0.7697 0.7500 0.1293; neighbours 1 Al at 1.77 Å, 5 Ba at 2.61–3.02 Å
Volume 154.0 Å³ per formula unit, formation energy -2.965 eV/atom